## Li2Co2MnO6 polymorphs (computed, machine-learned potential, ±7 kJ/mol)

1) P-1, 97.8 Å³ per formula unit, relative energy 0.0 kJ/mol; a = 5.620 Å, b = 5.862 Å, c = 6.308 Å, α = 105.5 °, β = 101.6 °, γ = 91.3 °
   Li: 5 to 6 O at 1.93–2.27 Å
   Mn: 6 O at 1.87–1.92 Å, 2 Mn at 2.81 Å
   Co: 6 O at 1.88–1.95 Å
   O: 0 to 2 Mn at 1.87–1.92 Å, 1 to 3 Co at 1.88–1.95 Å, 1 to 3 Li at 1.93–2.27 Å
2) Cmce, 99.6 Å³ per formula unit, relative energy 15.7 kJ/mol; a = 8.368 Å, b = 4.868 Å, c = 9.780 Å
   Li: 4 O at 1.98–2.02 Å
   Mn: 6 O at 1.89–1.91 Å
   Co: 6 O at 1.89–1.92 Å
   O: 2 Co at 1.89–1.92 Å, 1 Mn at 1.89–1.91 Å, 0 to 2 Li at 1.98–2.02 Å

---

## Li2Co2P2O9 polymorphs (±7 meV/atom)

1) P-1, 280.2 Å³ per formula unit, relative energy 49 meV/atom; a = 4.869 Å, b = 7.409 Å, c = 8.344 Å, α = 102.6 °, β = 90.7 °, γ = 106.9 °
   Li: 3 O at 1.84–1.88 Å
   Co: 4 O at 1.73–1.93 Å
   P: 4 O at 1.51–1.55 Å
   O: 0 to 1 P at 1.51–1.55 Å, 0 to 2 Li at 1.84–1.88 Å, 0 to 2 Co at 1.73–1.93 Å

2) Pnma, 154.2 Å³ per formula unit, relative energy 0 meV/atom; a = 8.029 Å, b = 5.300 Å, c = 14.493 Å
   Li: 3 to 4 O at 1.82–2.11 Å
   Co: 6 O at 1.83–1.94 Å
   P: 4 O at 1.47–1.59 Å
   O: 0 to 1 P at 1.47–1.59 Å, 0 to 3 Co at 1.83–1.94 Å, 0 to 2 Li at 1.82–2.11 Å